Relaxed crystal structures (computed, ±5 kJ/mol per atom)

EuSnO3
Space group Pm-3m (No. 221), 5 atoms in the conventional cell
Cell: a = 4.033 Å
Eu ×1 at 0.0000 0.0000 0.0000; neighbours 12 O at 2.85 Å
Sn ×1 at 0.5000 0.5000 0.5000; neighbours 6 O at 2.02 Å
O ×3 at 0.5000 0.5000 0.0000; neighbours 2 Sn at 2.02 Å, 4 Eu at 2.85 Å
Volume 65.6 Å³ per formula unit, formation energy -1234 kJ/mol

Li8Co3NiO8
Space group P1 (No. 1), 20 atoms in the conventional cell
Cell: a = 5.193 Å, b = 5.263 Å, c = 6.978 Å, α = 91.13 °, β = 90.44 °, γ = 93.96 °
Li ×1 at 0.2358 0.8789 0.4093; neighbours 4 O at 1.91–2.10 Å
Li ×1 at 0.3182 0.2548 0.7096; neighbours 4 O at 1.92–2.11 Å
Li ×1 at 0.9160 0.1892 0.3135; neighbours 3 O at 1.83–1.93 Å
Li ×1 at 0.6590 0.4496 0.9042; neighbours 4 O at 1.89–2.14 Å
Li ×1 at 0.1699 0.5660 0.0906; neighbours 4 O at 1.85–2.18 Å
Li ×1 at 0.3311 0.7614 0.7779; neighbours 4 O at 1.89–2.24 Å
Li ×1 at 0.8330 0.7265 0.2415; neighbours 3 O at 1.83–1.93 Å
Li ×1 at 0.6771 0.9533 0.6026; neighbours 4 O at 1.88–2.09 Å
Co ×1 at 0.9493 0.0727 0.8980; neighbours 4 O at 1.95–2.03 Å
Co ×1 at 0.4458 0.4285 0.3689; neighbours 4 O at 1.96–2.02 Å
Co ×1 at 0.9286 0.5665 0.6137; neighbours 4 O at 1.94–2.04 Å
Ni ×1 at 0.4645 0.9813 0.1049; neighbours 4 O at 1.91–2.02 Å
O ×1 at 0.5634 0.0735 0.8519; neighbours 1 Ni at 1.91 Å, 4 Li at 1.92–2.03 Å, 1 Co at 2.03 Å
O ×1 at 0.5623 0.0816 0.3697; neighbours 3 Li at 1.88–1.96 Å, 1 Co at 1.96 Å, 1 Ni at 1.97 Å
O ×1 at 0.0495 0.4387 0.8545; neighbours 4 Li at 1.85–2.24 Å, 2 Co at 1.94–1.99 Å
O ×1 at 0.0708 0.5086 0.3594; neighbours 4 Li at 1.83–2.10 Å, 2 Co at 1.95–2.02 Å
O ×1 at 0.5500 0.5692 0.6256; neighbours 4 Li at 1.89–2.14 Å, 2 Co at 1.97 Å
O ×1 at 0.5298 0.6090 0.1255; neighbours 3 Li at 1.83–1.89 Å, 1 Co at 2.00 Å, 1 Ni at 2.02 Å
O ×1 at 0.0578 0.9399 0.6428; neighbours 4 Li at 1.91–2.11 Å, 2 Co at 2.00–2.04 Å
O ×1 at 0.0820 0.9603 0.1417; neighbours 4 Li at 1.87–2.18 Å, 1 Co at 1.95 Å, 1 Ni at 2.00 Å
Volume 190.2 Å³ per formula unit, formation energy -3213 kJ/mol

ZnFeF5
Space group P2_1/c (No. 14), 28 atoms in the conventional cell
Cell: a = 5.112 Å, b = 9.675 Å, c = 7.441 Å, β = 108.58 °
Zn ×4 at 0.5014 0.0010 0.2211; neighbours 5 F at 1.92–2.15 Å
Fe ×4 at 0.0875 0.7596 0.3747; neighbours 6 F at 1.87–1.95 Å
F ×4 at 0.3889 0.8841 0.3990; neighbours 1 Fe at 1.92 Å, 1 Zn at 1.96 Å
F ×4 at 0.3426 0.6078 0.4776; neighbours 1 Fe at 1.95 Å, 2 Zn at 2.03–2.15 Å
F ×4 at 0.1452 0.4109 0.2178; neighbours 1 Fe at 1.87 Å, 1 Zn at 1.92 Å
F ×4 at 0.2234 0.1421 0.1663; neighbours 1 Fe at 1.90 Å, 1 Zn at 1.92 Å
F ×4 at 0.1266 0.6979 0.1356; neighbours 2 Fe at 1.93 Å
Volume 87.2 Å³ per formula unit, formation energy -1735 kJ/mol

K3Si3N5
Space group P-1 (No. 2), 22 atoms in the conventional cell
Cell: a = 5.498 Å, b = 7.129 Å, c = 8.146 Å, α = 105.76 °, β = 93.90 °, γ = 102.27 °
K ×2 at 0.8394 0.4268 0.6168; neighbours 7 N at 2.61–3.60 Å
K ×2 at 0.6256 0.8208 0.9178; neighbours 9 N at 2.60–3.37 Å, 1 Si at 2.97 Å
K ×2 at 0.6452 0.6114 0.2489; neighbours 6 N at 2.57–3.31 Å
Si ×2 at 0.9342 0.3221 0.9818; neighbours 4 N at 1.73–1.86 Å, 1 Si at 2.41 Å, 1 K at 2.97 Å
Si ×2 at 0.6823 0.9727 0.5955; neighbours 4 N at 1.70–1.82 Å, 2 Si at 2.49–2.61 Å
Si ×2 at 0.0718 0.9064 0.7171; neighbours 4 N at 1.67–1.88 Å, 1 Si at 2.49 Å
N ×2 at 0.9187 0.1233 0.7763; neighbours 3 Si at 1.82–1.88 Å, 4 K at 2.78–3.29 Å
N ×2 at 0.8068 0.7700 0.5728; neighbours 2 Si at 1.70–1.73 Å, 5 K at 2.58–3.60 Å
N ×2 at 0.7779 0.4972 0.9480; neighbours 2 Si at 1.73–1.76 Å, 5 K at 2.57–3.29 Å
N ×2 at 0.3495 0.9615 0.6035; neighbours 3 Si at 1.81–1.86 Å, 3 K at 2.79–3.37 Å
N ×2 at 0.1478 0.8028 0.8685; neighbours 2 Si at 1.67–1.73 Å, 5 K at 2.60–3.31 Å
Volume 148.8 Å³ per formula unit, formation energy -828 kJ/mol

HfCoGa5
Space group P4/mmm (No. 123), 7 atoms in the conventional cell
Cell: a = 4.088 Å, c = 6.585 Å
Hf ×1 at 0.0000 0.0000 0.0000; neighbours 12 Ga at 2.86–2.89 Å, 2 Co at 3.29 Å, 4 Hf at 4.09 Å
Ga ×4 at 0.0000 0.5000 0.3036; neighbours 2 Co at 2.42 Å, 7 Ga at 2.59–2.89 Å, 2 Hf at 2.86 Å
Ga ×1 at 0.5000 0.5000 0.0000; neighbours 8 Ga at 2.86 Å, 4 Hf at 2.89 Å
Co ×1 at 0.0000 0.0000 0.5000; neighbours 8 Ga at 2.42 Å, 2 Hf at 3.29 Å
Volume 110.1 Å³ per formula unit, formation energy -283 kJ/mol

Li4CrP2O8F2
Space group P1 (No. 1), 51 atoms in the conventional cell
Cell: a = 6.378 Å, b = 9.766 Å, c = 9.865 Å, α = 60.35 °, β = 88.85 °, γ = 89.83 °
Li ×1 at 0.5817 0.0065 0.0007; neighbours 3 O at 2.02–2.19 Å, 3 F at 2.02–2.29 Å
Li ×1 at 0.7368 0.1388 0.1760; neighbours 1 F at 2.01 Å, 4 O at 2.02–2.15 Å
Li ×1 at 0.7260 0.6802 0.1526; neighbours 1 F at 1.89 Å, 4 O at 2.07–2.36 Å
Li ×1 at 0.1427 0.3351 0.3295; neighbours 3 O at 1.86–1.92 Å
Li ×1 at 0.5999 0.3163 0.3612; neighbours 4 O at 2.01–2.28 Å
Li ×1 at 0.4600 0.8403 0.3565; neighbours 4 O at 1.95–2.28 Å, 1 F at 2.01 Å
Li ×1 at 0.7428 0.1726 0.6790; neighbours 1 F at 1.91 Å, 4 O at 1.99–2.12 Å
Li ×1 at 0.4672 0.3504 0.7988; neighbours 4 O at 2.04–2.11 Å, 1 F at 2.08 Å
Li ×1 at 0.4462 0.6676 0.6827; neighbours 3 O at 1.88–1.98 Å, 1 F at 2.28 Å
Li ×1 at 0.0559 0.6622 0.6638; neighbours 3 F at 1.91–2.11 Å, 3 O at 1.98–2.16 Å
Li ×1 at 0.2814 0.4870 0.0257; neighbours 3 O at 1.92–2.02 Å, 1 F at 1.93 Å
Li ×1 at 0.4955 0.8493 0.8356; neighbours 4 O at 1.92–2.47 Å, 1 F at 2.07 Å
Cr ×1 at 0.9907 0.8373 0.3373; neighbours 4 O at 1.79–1.99 Å, 2 F at 1.88 Å
Cr ×1 at 0.9915 0.3256 0.8193; neighbours 4 O at 1.82–2.00 Å, 2 F at 1.89 Å
Cr ×1 at 0.9950 0.8270 0.8398; neighbours 4 O at 1.81–2.04 Å, 2 F at 1.89–1.90 Å
P ×1 at 0.2440 0.1530 0.1336; neighbours 4 O at 1.50–1.58 Å
P ×1 at 0.2476 0.7179 0.1384; neighbours 4 O at 1.50–1.56 Å
P ×1 at 0.7168 0.5392 0.5092; neighbours 4 O at 1.50–1.59 Å
P ×1 at 0.2600 0.1502 0.6820; neighbours 4 O at 1.49–1.58 Å
P ×1 at 0.7311 0.9520 0.5464; neighbours 4 O at 1.50–1.59 Å
P ×1 at 0.7308 0.4919 0.9722; neighbours 4 O at 1.51–1.58 Å
O ×1 at 0.4433 0.0597 0.1613; neighbours 1 P at 1.51 Å, 3 Li at 2.06–2.08 Å
O ×1 at 0.0472 0.0467 0.1947; neighbours 1 P at 1.54 Å, 1 Cr at 1.85 Å, 1 Li at 2.15 Å
O ×1 at 0.7325 0.3612 0.1400; neighbours 1 P at 1.51 Å, 2 Li at 2.02–2.16 Å
O ×1 at 0.2446 0.2719 0.1875; neighbours 1 P at 1.50 Å, 2 Li at 1.89–1.92 Å
O ×1 at 0.0532 0.7917 0.0350; neighbours 1 P at 1.55 Å, 1 Cr at 1.83 Å, 1 Li at 2.36 Å
O ×1 at 0.4486 0.7991 0.0515; neighbours 1 P at 1.52 Å, 3 Li at 1.95–2.09 Å
O ×1 at 0.2516 0.5438 0.1967; neighbours 1 P at 1.50 Å, 2 Li at 1.92–2.02 Å
O ×1 at 0.7567 0.1214 0.5073; neighbours 1 P at 1.51 Å, 2 Li at 1.99–2.01 Å
O ×1 at 0.7220 0.4969 0.3812; neighbours 1 P at 1.51 Å, 2 Li at 2.03–2.07 Å
O ×1 at 0.2094 0.7601 0.2700; neighbours 1 P at 1.56 Å, 1 Cr at 1.85 Å, 1 Li at 2.15 Å
O ×1 at 0.2992 0.2325 0.5098; neighbours 1 P at 1.49 Å, 2 Li at 1.86–2.28 Å
O ×1 at 0.9130 0.6465 0.4929; neighbours 1 P at 1.59 Å, 1 Cr at 1.79 Å, 1 Li at 2.00 Å
O ×1 at 0.5283 0.6271 0.5171; neighbours 1 P at 1.50 Å, 2 Li at 1.92–1.95 Å
O ×1 at 0.7623 0.9358 0.3988; neighbours 1 P at 1.55 Å, 1 Cr at 1.99 Å, 2 Li at 2.12–2.28 Å
O ×1 at 0.4450 0.1567 0.7726; neighbours 1 P at 1.51 Å, 3 Li at 2.04–2.19 Å
O ×1 at 0.0526 0.2081 0.7243; neighbours 1 P at 1.57 Å, 1 Cr at 1.84 Å, 1 Li at 2.10 Å
O ×1 at 0.7520 0.3925 0.6721; neighbours 1 P at 1.56 Å, 1 Cr at 2.00 Å, 2 Li at 2.11 Å
O ×1 at 0.5316 0.8721 0.6320; neighbours 1 P at 1.50 Å, 2 Li at 1.88–1.92 Å
O ×1 at 0.9109 0.8442 0.6581; neighbours 1 P at 1.59 Å, 1 Cr at 1.81 Å, 1 Li at 1.98 Å
O ×1 at 0.2101 0.2472 0.9517; neighbours 1 P at 1.58 Å, 1 Cr at 1.82 Å, 1 Li at 2.09 Å
O ×1 at 0.9159 0.4731 0.8741; neighbours 1 P at 1.58 Å, 1 Cr at 1.83 Å, 1 Li at 2.16 Å
O ×1 at 0.5279 0.4973 0.8910; neighbours 1 P at 1.52 Å, 3 Li at 1.98–2.08 Å
O ×1 at 0.2070 0.9700 0.7502; neighbours 1 P at 1.58 Å, 1 Cr at 1.82 Å, 1 Li at 2.13 Å
O ×1 at 0.7772 0.6542 0.9583; neighbours 1 P at 1.55 Å, 1 Cr at 2.04 Å, 2 Li at 2.07–2.47 Å
F ×1 at 0.7759 0.8353 0.2095; neighbours 1 Cr at 1.89 Å, 2 Li at 1.89–2.29 Å
F ×1 at 0.1948 0.8346 0.4732; neighbours 1 Cr at 1.88 Å, 2 Li at 1.99–2.01 Å
F ×1 at 0.1972 0.4764 0.6946; neighbours 1 Cr at 1.89 Å, 2 Li at 1.91–2.08 Å
F ×1 at 0.7844 0.1836 0.9556; neighbours 1 Cr at 1.89 Å, 2 Li at 2.01 Å
F ×1 at 0.1988 0.6816 0.8452; neighbours 1 Cr at 1.90 Å, 3 Li at 1.93–2.28 Å
F ×1 at 0.7737 0.9574 0.8366; neighbours 1 Cr at 1.89 Å, 3 Li at 1.91–2.24 Å
Volume 178.0 Å³ per formula unit, formation energy -4221 kJ/mol

* * *

Relaxed crystal structure

### ScNiGa2
Space group Cmcm (No. 63), 16 atoms in the conventional cell
Cell: a = 4.014 Å, b = 9.515 Å, c = 6.427 Å
Sc ×4; neighbours 5 Ni at 2.68–3.45 Å, 10 Ga at 2.84–3.13 Å, 4 Sc at 3.52–4.01 Å
Ga ×8; neighbours 3 Ni at 2.43–2.47 Å, 4 Ga at 2.57–3.00 Å, 5 Sc at 2.84–3.13 Å
Ni ×4; neighbours 6 Ga at 2.43–2.47 Å, 5 Sc at 2.68–3.45 Å
Volume 61.4 Å³ per formula unit, formation energy -271 kJ/mol